# Crystal structures (computed, ±0.05 eV per atom)

ZnMo2O4
Space group Cm (No. 8), 28 atoms in the conventional cell
Cell: a = 9.761 Å, b = 5.951 Å, c = 6.814 Å, β = 129.58 °
Zn ×2 at 0.9965 0.0000 0.0088; neighbours 4 O at 1.88–2.01 Å
Zn ×2 at 0.1240 0.5000 0.8272; neighbours 4 O at 1.90–2.08 Å
Mo ×2 at 0.8314 0.5000 0.8348; neighbours 6 O at 2.06–2.23 Å
Mo ×2 at 0.6394 0.0000 0.3846; neighbours 6 O at 2.03–2.17 Å, 2 Mo at 2.55 Å
Mo ×4 at 0.8621 0.7892 0.3749; neighbours 6 O at 2.05–2.19 Å, 2 Mo at 2.51–2.55 Å
O ×4 at 0.1411 0.7420 0.6233; neighbours 1 Zn at 2.08 Å, 3 Mo at 2.12–2.17 Å
O ×2 at 0.8609 0.5000 0.5613; neighbours 1 Zn at 1.99 Å, 3 Mo at 2.06–2.14 Å
O ×2 at 0.3596 0.0000 0.1745; neighbours 4 Mo at 2.13–2.19 Å
O ×2 at 0.9088 0.0000 0.6497; neighbours 1 Zn at 2.01 Å, 3 Mo at 2.03–2.05 Å
O ×2 at 0.8631 0.0000 0.1376; neighbours 2 Zn at 1.90–1.98 Å, 2 Mo at 2.05 Å
O ×4 at 0.5799 0.2030 0.0874; neighbours 1 Zn at 1.88 Å, 3 Mo at 2.10–2.23 Å
Volume 76.3 Å³ per formula unit, formation energy -11.70 eV per formula unit

CoTiV4O12
Space group C2 (No. 5), 36 atoms in the conventional cell
Cell: a = 10.494 Å, b = 8.857 Å, c = 5.475 Å, β = 110.76 °
Ti ×2 at 0.0000 0.0558 0.5000; neighbours 6 O at 1.83–2.08 Å
V ×4 at 0.7884 0.5968 0.9640; neighbours 4 O at 1.67–1.75 Å
V ×4 at 0.7847 0.3831 0.4314; neighbours 5 O at 1.65–2.09 Å
Co ×2 at 0.0000 0.9080 0.0000; neighbours 6 O at 2.07–2.16 Å
O ×4 at 0.6121 0.5747 0.8712; neighbours 1 V at 1.75 Å, 1 Ti at 1.96 Å, 1 Co at 2.16 Å
O ×4 at 0.8213 0.7872 0.9336; neighbours 2 V at 1.74–2.09 Å, 1 Co at 2.08 Å
O ×4 at 0.6031 0.4203 0.3995; neighbours 1 Ti at 1.83 Å, 1 V at 1.88 Å, 1 Co at 2.07 Å
O ×4 at 0.8411 0.4968 0.7584; neighbours 2 V at 1.67–1.95 Å
O ×4 at 0.8595 0.5299 0.2765; neighbours 2 V at 1.71–1.87 Å
O ×4 at 0.8753 0.2292 0.5433; neighbours 1 V at 1.65 Å, 1 Ti at 2.08 Å
Volume 237.9 Å³ per formula unit, formation energy -42.62 eV per formula unit

BiSbTe2
Space group P3m1 (No. 156), 12 atoms in the conventional cell
Cell: a = 4.265 Å, c = 25.100 Å
Bi ×1 at 0.0000 0.0000 0.8743; neighbours 6 Te at 3.05–3.26 Å
Bi ×1 at 0.0000 0.0000 0.1244; neighbours 6 Te at 3.04–3.28 Å
Bi ×1 at 0.3333 0.6667 0.4693; neighbours 3 Sb at 2.97 Å
Sb ×1 at 0.6667 0.3333 0.5355; neighbours 3 Bi at 2.97 Å
Sb ×1 at 0.0000 0.0000 0.7098; neighbours 6 Te at 2.99–3.17 Å
Sb ×1 at 0.0000 0.0000 0.2888; neighbours 6 Te at 3.00–3.15 Å
Te ×1 at 0.3333 0.6667 0.2107; neighbours 3 Sb at 3.15 Å, 3 Bi at 3.28 Å
Te ×1 at 0.6667 0.3333 0.7892; neighbours 3 Sb at 3.17 Å, 3 Bi at 3.26 Å
Te ×1 at 0.3333 0.6667 0.9457; neighbours 3 Bi at 3.05 Å
Te ×1 at 0.6667 0.3333 0.0534; neighbours 3 Bi at 3.04 Å
Te ×1 at 0.3333 0.6667 0.6420; neighbours 3 Sb at 2.99 Å
Te ×1 at 0.6667 0.3333 0.3567; neighbours 3 Sb at 3.00 Å
Volume 131.8 Å³ per formula unit, formation energy -0.37 eV per formula unit

GdCoC2
Space group Amm2 (No. 38), 8 atoms in the conventional cell
Cell: a = 3.585 Å, b = 4.517 Å, c = 6.044 Å
Gd ×2 at 0.5000 0.5000 0.5035; neighbours 8 C at 2.65–2.67 Å, 8 Co at 2.94–4.13 Å, 8 Gd at 3.58–4.52 Å
Co ×2 at 0.0000 0.5000 0.8887; neighbours 4 C at 1.96–1.98 Å, 8 Gd at 2.94–4.13 Å
C ×4 at 0.0000 0.3480 0.1964; neighbours 1 C at 1.37 Å, 2 Co at 1.96–1.98 Å, 4 Gd at 2.65–2.67 Å
Volume 48.9 Å³ per formula unit, formation energy -1.49 eV per formula unit

Zr2ReRh
Space group P4/mmm (No. 123), 4 atoms in the conventional cell
Cell: a = 4.596 Å, c = 3.302 Å
Zr ×2 at 0.5000 0.0000 0.5000; neighbours 4 Re at 2.83 Å, 4 Rh at 2.83 Å, 6 Zr at 3.25–3.30 Å
Re ×1 at 0.5000 0.5000 0.0000; neighbours 8 Zr at 2.83 Å, 4 Rh at 3.25 Å, 2 Re at 3.30 Å
Rh ×1 at 0.0000 0.0000 0.0000; neighbours 8 Zr at 2.83 Å, 4 Re at 3.25 Å, 2 Rh at 3.30 Å
Volume 69.7 Å³ per formula unit, formation energy -2.25 eV per formula unit
Same arrangement of atoms: Ti2MoFe, Zr2MoPt, Sc2OsIr, Pd2AgSb

ZnMnSiO5
Space group C2/c (No. 15), 32 atoms in the conventional cell
Cell: a = 7.031 Å, b = 7.947 Å, c = 6.957 Å, β = 118.62 °
Mn ×4 at 0.0000 0.5000 0.5000; neighbours 6 O at 1.83–1.90 Å
Zn ×4 at 0.0000 0.8123 0.2500; neighbours 5 O at 1.91–2.23 Å
Si ×4 at 0.0000 0.1535 0.2500; neighbours 4 O at 1.62–1.64 Å
O ×8 at 0.0222 0.2664 0.0673; neighbours 1 Si at 1.62 Å, 1 Mn at 1.90 Å, 1 Zn at 2.23 Å
O ×8 at 0.3061 0.4869 0.6413; neighbours 1 Si at 1.64 Å, 1 Mn at 1.89 Å, 1 Zn at 2.00 Å
O ×4 at 0.0000 0.4281 0.7500; neighbours 2 Mn at 1.83 Å, 1 Zn at 1.91 Å
Volume 85.3 Å³ per formula unit, formation energy -18.14 eV per formula unit

Ba3ZrIr2O9
Space group P6_3/mmc (No. 194), 30 atoms in the conventional cell
Cell: a = 5.781 Å, c = 14.247 Å
Ba ×4 at 0.6667 0.3333 0.5934; neighbours 12 O at 2.82–3.00 Å
Ba ×2 at 0.0000 0.0000 0.7500; neighbours 12 O at 2.89–2.92 Å
Zr ×2 at 0.0000 0.0000 0.5000; neighbours 6 O at 2.07 Å
Ir ×4 at 0.6667 0.3333 0.1638; neighbours 6 O at 2.00–2.03 Å, 1 Ir at 2.45 Å
O ×12 at 0.3396 0.1698 0.0829; neighbours 1 Ir at 2.00 Å, 1 Zr at 2.07 Å, 4 Ba at 2.89–3.00 Å
O ×6 at 0.0115 0.5057 0.7500; neighbours 2 Ir at 2.03 Å, 4 Ba at 2.82–2.89 Å
Volume 206.2 Å³ per formula unit, formation energy -37.25 eV per formula unit
Same arrangement of atoms: Ba3InRu2O9, Ba3ZnRu2O9, Ba3Cr2WO9, Ba3LuRu2O9

LiMnNbO4
Space group P4_322 (No. 95), 28 atoms in the conventional cell
Cell: a = 6.101 Å, c = 8.621 Å
Li ×4 at 0.5000 0.7283 0.0000; neighbours 6 O at 2.08–2.26 Å
Mn ×4 at 0.0000 0.7388 0.0000; neighbours 6 O at 2.13–2.20 Å
Nb ×4 at 0.7501 0.7501 0.6250; neighbours 4 O at 1.84–1.87 Å
O ×8 at 0.4960 0.7491 0.2509; neighbours 1 Nb at 1.84 Å, 2 Li at 2.08–2.17 Å, 1 Mn at 2.13 Å
O ×8 at 0.7516 0.9994 0.9996; neighbours 1 Nb at 1.87 Å, 2 Mn at 2.16–2.20 Å, 1 Li at 2.26 Å
Volume 80.2 Å³ per formula unit, formation energy -17.80 eV per formula unit
Same arrangement of atoms: LiCoSiO4, LiCrSnO4, LiCrFeO4, LiAlFeO4

* * *

# Crystal structures (±0.05 eV/atom)

ZrS2O9
Space group P-1 (No. 2), 24 atoms in the conventional cell
Cell: a = 5.315 Å, b = 7.954 Å, c = 8.710 Å, α = 103.75 °, β = 92.26 °, γ = 107.25 °
Zr ×2 at 0.2907 0.1134 0.2729; neighbours 7 O at 2.05–2.45 Å
S ×2 at 0.6544 0.8367 0.1002; neighbours 4 O at 1.41–1.50 Å
S ×2 at 0.1260 0.7532 0.4645; neighbours 4 O at 1.41–1.50 Å
O ×2 at 0.4670 0.4473 0.3472; neighbours 1 Zr at 2.45 Å
O ×2 at 0.6358 0.6926 0.1719; neighbours 1 S at 1.41 Å
O ×2 at 0.0801 0.5870 0.3471; neighbours 1 S at 1.41 Å
O ×2 at 0.1972 0.9169 0.4034; neighbours 1 S at 1.47 Å, 1 Zr at 2.10 Å
O ×2 at 0.1078 0.2443 0.4483; neighbours 1 S at 1.48 Å, 1 Zr at 2.08 Å
O ×2 at 0.6521 0.2155 0.4095; neighbours 1 S at 1.50 Å, 1 Zr at 2.05 Å
O ×2 at 0.3579 0.2227 0.0768; neighbours 1 S at 1.49 Å, 1 Zr at 2.09 Å
O ×2 at 0.4393 0.9196 0.1319; neighbours 1 S at 1.48 Å, 1 Zr at 2.10 Å
O ×2 at 0.9098 0.9893 0.1553; neighbours 1 S at 1.50 Å, 1 Zr at 2.07 Å
Volume 169.6 Å³ per formula unit, formation energy -1.714 eV/atom

Mg5Si9
Space group P1 (No. 1), 28 atoms in the conventional cell
Cell: a = 6.490 Å, b = 6.736 Å, c = 13.245 Å, α = 75.69 °, β = 78.30 °, γ = 69.98 °
Mg ×1 at 0.4104 0.2134 0.2960; neighbours 5 Si at 2.73–2.88 Å, 5 Mg at 3.16–3.45 Å
Mg ×1 at 0.7932 0.6427 0.5834; neighbours 5 Si at 2.73–2.92 Å, 4 Mg at 3.10–3.30 Å
Mg ×1 at 0.5996 0.3723 0.4692; neighbours 6 Si at 2.81–3.02 Å, 6 Mg at 3.05–3.46 Å
Mg ×1 at 0.2670 0.6864 0.6089; neighbours 4 Si at 2.70–2.89 Å, 4 Mg at 2.99–3.28 Å
Mg ×1 at 0.9132 0.9710 0.3909; neighbours 7 Si at 2.67–3.03 Å, 4 Mg at 3.05–3.45 Å
Mg ×1 at 0.2251 0.1550 0.5378; neighbours 5 Si at 2.62–3.07 Å, 3 Mg at 2.99–3.16 Å
Mg ×1 at 0.5298 0.4375 0.8872; neighbours 8 Si at 2.77–3.12 Å, 2 Mg at 3.10–3.22 Å
Mg ×1 at 0.1898 0.6351 0.0645; neighbours 5 Si at 2.52–2.77 Å, 3 Mg at 3.10–3.40 Å
Mg ×1 at 0.4895 0.9615 0.9226; neighbours 8 Si at 2.72–3.04 Å, 2 Mg at 3.22–3.40 Å
Mg ×1 at 0.3897 0.7407 0.2533; neighbours 7 Si at 2.74–3.01 Å, 5 Mg at 3.33–3.46 Å
Si ×1 at 0.1736 0.8073 0.8525; neighbours 3 Si at 2.36–2.54 Å, 3 Mg at 2.77–2.97 Å
Si ×1 at 0.5941 0.4376 0.1056; neighbours 3 Si at 2.36–2.49 Å, 4 Mg at 2.60–3.01 Å
Si ×1 at 0.3941 0.2561 0.6828; neighbours 3 Si at 2.43–2.49 Å, 3 Mg at 2.71–2.91 Å
Si ×1 at 0.8356 0.6576 0.3118; neighbours 4 Si at 2.35–2.40 Å, 3 Mg at 2.80–3.02 Å
Si ×1 at 0.7617 0.1514 0.7439; neighbours 4 Si at 2.35–2.63 Å, 2 Mg at 2.87–2.95 Å
Si ×1 at 0.9469 0.9094 0.1733; neighbours 3 Si at 2.35–2.41 Å, 3 Mg at 2.52–3.01 Å
Si ×1 at 0.8541 0.7311 0.8030; neighbours 4 Si at 2.45–2.63 Å, 1 Mg at 2.77 Å
Si ×1 at 0.1371 0.1538 0.1821; neighbours 3 Si at 2.37–2.41 Å, 3 Mg at 2.73–3.03 Å
Si ×1 at 0.9975 0.3720 0.7567; neighbours 4 Si at 2.40–2.52 Å, 2 Mg at 2.80–3.12 Å
Si ×1 at 0.1412 0.5370 0.4097; neighbours 1 Si at 2.39 Å, 6 Mg at 2.66–2.99 Å
Si ×1 at 0.6847 0.0815 0.0554; neighbours 3 Si at 2.35–2.49 Å, 2 Mg at 2.77–2.89 Å
Si ×1 at 0.9919 0.1267 0.9218; neighbours 4 Si at 2.36–2.43 Å, 2 Mg at 3.04–3.06 Å
Si ×1 at 0.4676 0.8678 0.7242; neighbours 2 Si at 2.36–2.43 Å, 5 Mg at 2.80–3.11 Å
Si ×1 at 0.7905 0.3647 0.2545; neighbours 3 Si at 2.37–2.42 Å, 4 Mg at 2.78–2.94 Å
Si ×1 at 0.8422 0.6066 0.9933; neighbours 3 Si at 2.36–2.45 Å, 2 Mg at 2.70–2.80 Å
Si ×1 at 0.1715 0.2941 0.9980; neighbours 3 Si at 2.36–2.43 Å, 3 Mg at 2.70–2.82 Å
Si ×1 at 0.5250 0.8199 0.4286; neighbours 1 Si at 2.39 Å, 7 Mg at 2.73–2.94 Å
Si ×1 at 0.8835 0.0101 0.5894; neighbours 1 Si at 2.35 Å, 5 Mg at 2.62–2.84 Å
Volume 261.3 Å³ per formula unit, formation energy 0.181 eV/atom

Na6Mo11O36
Space group C2/c (No. 15), 212 atoms in the conventional cell
Cell: a = 7.190 Å, b = 17.719 Å, c = 22.222 Å, β = 90.32 °
Na ×8 at 0.2645 0.2490 0.1696; neighbours 6 O at 2.31–2.53 Å
Na ×8 at 0.9882 0.4994 0.5874; neighbours 6 O at 2.31–2.52 Å
Na ×4 at 0.7500 0.2500 0.5000; neighbours 6 O at 2.31–2.40 Å
Na ×4 at 0.0000 0.4946 0.7500; neighbours 6 O at 2.29–2.56 Å
Mo ×8 at 0.2142 0.3430 0.6770; neighbours 6 O at 1.71–2.37 Å
Mo ×8 at 0.0425 0.0946 0.0876; neighbours 6 O at 1.71–2.49 Å
Mo ×8 at 0.7862 0.3327 0.1722; neighbours 6 O at 1.73–2.24 Å
Mo ×8 at 0.7961 0.3433 0.0007; neighbours 6 O at 1.71–2.46 Å
Mo ×8 at 0.4518 0.4093 0.0824; neighbours 6 O at 1.71–2.34 Å
Mo ×4 at 0.0000 0.0669 0.7500; neighbours 6 O at 1.69–2.24 Å
O ×8 at 0.9645 0.0943 0.9996; neighbours 3 Mo at 1.92–2.18 Å
O ×8 at 0.5682 0.0900 0.8337; neighbours 1 Mo at 1.73 Å, 2 Na at 2.41–2.56 Å
O ×8 at 0.6844 0.4919 0.2572; neighbours 1 Mo at 1.69 Å, 1 Na at 2.29 Å
O ×8 at 0.0389 0.1004 0.3364; neighbours 2 Mo at 1.79–2.06 Å
O ×8 at 0.0441 0.4147 0.4984; neighbours 1 Mo at 1.71 Å, 2 Na at 2.45–2.52 Å
O ×8 at 0.2642 0.1616 0.2466; neighbours 1 Mo at 1.71 Å, 1 Na at 2.31 Å
O ×8 at 0.7056 0.3374 0.4194; neighbours 1 Mo at 1.71 Å, 2 Na at 2.39–2.53 Å
O ×8 at 0.0705 0.2612 0.4993; neighbours 2 Mo at 1.74–2.46 Å, 1 Na at 2.31 Å
O ×8 at 0.1670 0.0088 0.0842; neighbours 2 Mo at 1.77–2.34 Å, 1 Na at 2.31 Å
O ×8 at 0.2087 0.1531 0.4213; neighbours 3 Mo at 1.87–2.26 Å
O ×8 at 0.0856 0.2582 0.6584; neighbours 2 Mo at 1.81–2.18 Å, 1 Na at 2.33 Å
O ×8 at 0.7940 0.1615 0.7520; neighbours 2 Mo at 1.79–2.24 Å, 1 Na at 2.43 Å
O ×8 at 0.7077 0.3473 0.0821; neighbours 3 Mo at 1.92–2.14 Å
O ×8 at 0.0285 0.0969 0.6650; neighbours 3 Mo at 1.92–2.24 Å
O ×8 at 0.9373 0.2549 0.1698; neighbours 2 Mo at 1.76–2.37 Å, 1 Na at 2.35 Å
O ×8 at 0.7076 0.3361 0.5824; neighbours 1 Mo at 1.71 Å, 2 Na at 2.40–2.49 Å
O ×8 at 0.3129 0.4894 0.0821; neighbours 2 Mo at 1.74–2.49 Å, 1 Na at 2.35 Å
O ×8 at 0.5582 0.0844 0.1647; neighbours 1 Mo at 1.73 Å, 2 Na at 2.32–2.39 Å
Volume 707.8 Å³ per formula unit, formation energy -2.071 eV/atom

Mg6VMo
Space group Amm2 (No. 38), 16 atoms in the conventional cell
Cell: a = 4.759 Å, b = 5.930 Å, c = 10.911 Å
Mg ×4 at 0.0000 0.2609 0.0780; neighbours 8 Mg at 2.84–3.14 Å, 2 V at 2.88–3.33 Å, 2 Mo at 3.03 Å
Mg ×2 at 0.0000 0.0000 0.3287; neighbours 10 Mg at 2.94–3.14 Å, 2 V at 2.97 Å
Mg ×4 at 0.5000 0.7414 0.4229; neighbours 8 Mg at 2.86–3.15 Å, 2 Mo at 2.91–3.30 Å, 2 V at 3.05 Å
Mg ×2 at 0.5000 0.0000 0.1709; neighbours 10 Mg at 2.94–3.15 Å, 2 Mo at 2.97 Å
V ×2 at 0.0000 0.5000 0.3075; neighbours 2 Mo at 2.70 Å, 10 Mg at 2.88–3.33 Å
Mo ×2 at 0.5000 0.5000 0.1911; neighbours 2 V at 2.70 Å, 10 Mg at 2.91–3.30 Å
Volume 154.0 Å³ per formula unit, formation energy 0.270 eV/atom

Zr2CrAl3
Space group R-3m (No. 166), 18 atoms in the conventional cell
Cell: a = 5.285 Å, c = 12.771 Å
Zr ×6 at 0.0000 0.0000 0.6279; neighbours 9 Al at 3.03–3.11 Å, 3 Cr at 3.09 Å, 4 Zr at 3.21–3.27 Å
Al ×9 at 0.5000 0.5000 0.5000; neighbours 2 Cr at 2.62 Å, 4 Al at 2.64 Å, 6 Zr at 3.03–3.11 Å
Cr ×3 at 0.0000 0.0000 0.0000; neighbours 6 Al at 2.62 Å, 6 Zr at 3.09 Å
Volume 103.0 Å³ per formula unit, formation energy -0.415 eV/atom
Same arrangement of atoms: Mn2Cu3Ga, Hf2AgAl3, Mg2CuSi3, Ce2Ru3Ni

Na2PTeO11
Space group P2_1 (No. 4), 30 atoms in the conventional cell
Cell: a = 5.854 Å, b = 14.448 Å, c = 6.152 Å, β = 118.35 °
Na ×2 at 0.9221 0.1126 0.3517; neighbours 6 O at 2.28–2.62 Å
Na ×2 at 0.0722 0.3223 0.6625; neighbours 6 O at 2.32–2.47 Å
Te ×2 at 0.7673 0.4851 0.0377; neighbours 6 O at 1.84–1.93 Å
P ×2 at 0.4184 0.2639 0.3311; neighbours 4 O at 1.50–1.56 Å
O ×2 at 0.2322 0.2318 0.4222; neighbours 1 P at 1.52 Å, 2 Na at 2.39–2.47 Å
O ×2 at 0.2547 0.2376 0.0562; neighbours 1 P at 1.54 Å, 1 Na at 2.46 Å
O ×2 at 0.6919 0.2281 0.4503; neighbours 1 P at 1.50 Å, 2 Na at 2.40 Å
O ×2 at 0.9164 0.4309 0.8486; neighbours 1 Te at 1.92 Å, 1 Na at 2.37 Å
O ×2 at 0.9556 0.4165 0.3213; neighbours 1 Te at 1.85 Å, 1 Na at 2.32 Å
O ×2 at 0.4322 0.4279 0.8695; neighbours 1 Te at 1.92 Å, 1 Na at 2.42 Å
O ×2 at 0.2328 0.0674 0.7344; neighbours 1 Te at 1.84 Å, 1 Na at 2.28 Å
O ×2 at 0.5472 0.0239 0.2501; neighbours 1 Te at 1.93 Å, 1 Na at 2.36 Å
O ×2 at 0.9802 0.0327 0.0507; neighbours 1 Te at 1.93 Å, 1 Na at 2.34 Å
O ×2 at 0.4744 0.3699 0.3703; neighbours 1 P at 1.56 Å
O ×2 at 0.7267 0.2292 0.9803; neighbours 1 Na at 2.62 Å
Volume 229.0 Å³ per formula unit, formation energy -0.648 eV/atom